## Crystal structure (calculated, ±0.05 eV per atom)

### LiBaAl3H2P2O14
Space group Cm (No. 8), 46 atoms in the conventional cell
Cell: a = 12.910 Å, b = 6.581 Å, c = 7.438 Å, β = 121.56 °
Ba ×2 at 0.9946 0.0000 0.0042
Li ×2 at 0.7917 0.0000 0.4089
Al ×2 at 0.5051 0.5000 0.5125
Al ×4 at 0.7449 0.7299 0.5081
P ×2 at 0.7755 0.5000 0.8814
P ×2 at 0.7189 0.0000 0.1030
H ×2 at 0.8131 0.5000 0.3334
H ×2 at 0.6907 0.0000 0.6599
O ×2 at 0.8437 0.5000 0.1146
O ×2 at 0.6578 0.0000 0.8723
O ×2 at 0.6352 0.5000 0.7811
O ×2 at 0.8633 0.0000 0.2302
O ×4 at 0.8057 0.3133 0.7856
O ×4 at 0.6916 0.8144 0.2095
O ×2 at 0.8041 0.5000 0.4573
O ×2 at 0.6994 0.0000 0.5359
O ×4 at 0.9155 0.8809 0.6149
O ×4 at 0.5910 0.3844 0.4036
Volume 269.2 Å³ per formula unit, formation energy -53.07 eV per formula unit